## Median bond lengths in relaxed crystals (computed, machine-learned potential)

bond: Ti–Cl, Zr–Cl, Hf–Cl
neighbours: 6, 6, 6
average length, median (Å): 2.43, 2.47, 2.45
average length, middle 80% (Å): 2.34–2.55, 2.46–2.57, 2.44–2.46
crystals: 37, 23, 15
example: TiPCl9, ZrTe7SeCl6, Cs2HfCl6

* * *

- Ti–Br: neighbours 6, average length, median 2.67 Å, average length, middle 80% 2.56–2.70 Å, crystals 11, example Hg6TiAs4Br7
- Zr–Br: neighbours 6, average length, median 2.63 Å, average length, middle 80% 2.61–2.68 Å, crystals 8, example Zr5H36Si6C12Br20O6
- Hf–Br: neighbours 6, average length, median 2.61 Å, average length, middle 80% 2.60–2.65 Å, crystals 4, example RbHf2Br9

* * *

- Ti–O: neighbours 6, average length, median 1.96 Å, average length, middle 80% 1.93–2.03 Å, crystals 2805, example Li4Ti5O12
- Zr–O: neighbours 6, average length, median 2.08 Å, average length, middle 80% 2.05–2.11 Å, crystals 1127, example KEuZr4O12
- Hf–O: neighbours 6, average length, median 2.07 Å, average length, middle 80% 2.04–2.12 Å, crystals 892, example Ba3Hf2O7

* * *

bond: Ti–O, Zr–O, Hf–O
neighbours: 8, 8, 8
average length, median (Å): 2.19, 2.21, 2.19
average length, middle 80% (Å): 2.06–2.39, 2.18–2.25, 2.17–2.23
crystals: 9, 115, 20
example: TiN4O12, Y6Zr22O53, HfO2